## Isostructural LiPd2Z, Z = As, Sb and Bi, Fm-3m (No. 225) (calculated, from a machine-learned potential, ±5 kJ/mol per atom)

| compound | a (Å) | volume per formula unit (Å³) | Z–Pd distance (Å) | formation energy (kJ/mol) |
| --- | --- | --- | --- | --- |
| LiPd2As | 6.030 | 54.8 | 2.61 | -209 |
| LiPd2Sb | 6.254 | 61.1 | 2.71 | -257 |
| LiPd2Bi | 6.404 | 65.7 | 2.77 | -175 |


## Isostructural LiPd2X, X = Ge, Sn and Pb, Fm-3m (No. 225) (±0.05 eV per atom)

| compound | a (Å) | X–Pd distance (Å) | energy of formation (eV per formula unit) |
| --- | --- | --- | --- |
| LiPd2Ge | 5.975 | 2.59 | -2.51 |
| LiPd2Sn | 6.227 | 2.70 | -2.81 |
| LiPd2Pb | 6.334 | 2.74 | -1.87 |


## Isostructural LiGPd2, G = Sc, Ti, Mn and Zn, Fm-3m (No. 225)

compound: LiScPd2, LiTiPd2, LiMnPd2, LiZnPd2
a (Å): 6.276, 6.101, 6.067, 5.959
G–Pd distance (Å): 2.72, 2.64, 2.63, 2.58
formation energy from the elements (eV per formula unit): -2.83, -1.99, -1.85, -2.37


## Isostructural LiLu2X, X = Al, Ga and In, Fm-3m (No. 225) (±5 kJ/mol per atom)

compound,a (Å),volume per formula unit (Å³),X–Lu distance (Å),formation energy from the elements (kJ/mol)
LiLu2Al,7.088,89.0,3.07,−90
LiLu2Ga,6.997,85.6,3.03,−131
LiLu2In,7.241,94.9,3.14,−114


## Isostructural Mg16GAl12, G = Cu, Ag and Au, R3m (No. 160) (±0.05 eV per atom)

compound,a (Å),c (Å),G–Mg distance (Å),energy of formation (eV per formula unit)
Mg16CuAl12,14.622,9.157,2.63,−0.55
Mg16AgAl12,14.678,9.165,2.81,−0.71
Mg16AuAl12,14.612,9.200,2.72,−1.30


## Isostructural Mg16JAl12, J = Zn, Cd and Hg, Cm (No. 8)

- Mg16ZnAl12: a 10.429 Å, b 14.671 Å, c 9.016 Å, β 124.5 °, volume per formula unit 568.8 Å³, J–Al distance 2.71 Å, formation energy from the elements -0.80 eV per formula unit
- Mg16CdAl12: a 10.475 Å, b 14.714 Å, c 9.063 Å, β 124.7 °, volume per formula unit 574.5 Å³, J–Al distance 2.84 Å, formation energy from the elements -0.82 eV per formula unit
- Mg16HgAl12: a 10.471 Å, b 14.623 Å, c 9.052 Å, β 124.2 °, volume per formula unit 573.1 Å³, J–Al distance 2.79 Å, formation energy from the elements -1.14 eV per formula unit